## Relaxed crystal structures (calculated, ±1.2 kcal/mol per atom)

RbLiMnS2
Space group I-4m2 (No. 119), 10 atoms in the conventional cell
Cell: a = 4.079 Å, c = 13.409 Å
Rb ×2 at 0.5000 0.0000 0.2500; neighbours 8 S at 3.52 Å
Li ×2 at 0.0000 0.0000 0.5000; neighbours 4 S at 2.43 Å
Mn ×2 at 0.5000 0.5000 0.5000; neighbours 4 S at 2.43 Å
S ×4 at 0.0000 0.5000 0.4009; neighbours 2 Mn at 2.43 Å, 2 Li at 2.43 Å, 4 Rb at 3.52 Å
Volume 111.6 Å³ per formula unit, formation energy -163 kcal/mol
Same arrangement of atoms: KCoCuS2, CsLiMnS2, RbLiZnS2, TlCuMnSe2

Li14Mn2S9
Space group P-3 (No. 147), 25 atoms in the conventional cell
Cell: a = 7.017 Å, c = 9.828 Å
Li ×6 at 0.0242 0.6778 0.4110; neighbours 4 S at 2.42–2.58 Å
Li ×6 at 0.3228 0.9617 0.0885; neighbours 4 S at 2.39–2.52 Å
Li ×2 at 0.0000 0.0000 0.7515; neighbours 4 S at 2.43–2.47 Å
Mn ×2 at 0.3333 0.6667 0.7552; neighbours 4 S at 2.40 Å
S ×6 at 0.3123 0.9766 0.8387; neighbours 6 Li at 2.39–2.52 Å, 1 Mn at 2.40 Å
S ×2 at 0.3333 0.6667 0.5113; neighbours 1 Mn at 2.40 Å, 6 Li at 2.42–2.58 Å
S ×1 at 0.0000 0.0000 0.5000; neighbours 8 Li at 2.47–2.51 Å
Volume 419.1 Å³ per formula unit, formation energy -842 kcal/mol
Same arrangement of atoms: Li14Co2S9

Li2MnSnS4
Space group Pc (No. 7), 16 atoms in the conventional cell
Cell: a = 6.401 Å, b = 6.816 Å, c = 10.193 Å, β = 128.71 °
Li ×2 at 0.8372 0.6605 0.2266; neighbours 4 S at 2.41–2.45 Å
Li ×2 at 0.0872 0.1698 0.4795; neighbours 4 S at 2.39–2.42 Å
Mn ×2 at 0.5819 0.8299 0.4749; neighbours 4 S at 2.42–2.44 Å
Sn ×2 at 0.3326 0.3304 0.2270; neighbours 4 S at 2.38 Å
S ×2 at 0.4566 0.6593 0.2251; neighbours 1 Sn at 2.38 Å, 2 Li at 2.41–2.43 Å, 1 Mn at 2.43 Å
S ×2 at 0.7031 0.1684 0.4733; neighbours 1 Sn at 2.39 Å, 2 Li at 2.42–2.45 Å, 1 Mn at 2.44 Å
S ×2 at 0.2047 0.1674 0.9794; neighbours 1 Sn at 2.39 Å, 2 Li at 2.42–2.44 Å, 1 Mn at 2.44 Å
S ×2 at 0.9617 0.3259 0.2293; neighbours 1 Sn at 2.39 Å, 2 Li at 2.39–2.41 Å, 1 Mn at 2.42 Å
Volume 173.5 Å³ per formula unit, formation energy -205 kcal/mol

LiMnSb2
Space group P4/mmm (No. 123), 4 atoms in the conventional cell
Cell: a = 3.125 Å, c = 10.663 Å
Li ×1 at 0.0000 0.0000 0.5000; neighbours 2 Sb at 2.64 Å, 4 Li at 3.12 Å
Mn ×1 at 0.0000 0.0000 0.0000; neighbours 2 Sb at 2.69 Å, 4 Mn at 3.12 Å
Sb ×2 at 0.0000 0.0000 0.2521; neighbours 1 Li at 2.64 Å, 1 Mn at 2.69 Å, 4 Sb at 3.12 Å
Volume 104.1 Å³ per formula unit, formation energy 16 kcal/mol

## Relaxed crystal structures (±0.03 eV/atom)

### LiMn9Se10
Space group P-1 (No. 2), 20 atoms in the conventional cell
Cell: a = 6.626 Å, b = 7.653 Å, c = 8.556 Å, α = 102.91 °, β = 97.43 °, γ = 106.78 °
Li ×1 at 0.0000 0.5000 0.0000; neighbours 6 Se at 2.72–2.75 Å
Mn ×2 at 0.8022 0.5980 0.5998; neighbours 6 Se at 2.66–2.73 Å
Mn ×2 at 0.5960 0.1998 0.1967; neighbours 6 Se at 2.66–2.74 Å
Mn ×2 at 0.5976 0.6970 0.1965; neighbours 6 Se at 2.69–2.72 Å
Mn ×1 at 0.0000 0.0000 0.0000; neighbours 6 Se at 2.70 Å
Mn ×2 at 0.1980 0.8962 0.3967; neighbours 6 Se at 2.67–2.72 Å
Se ×2 at 0.6990 0.6512 0.8981; neighbours 5 Mn at 2.66–2.70 Å, 1 Li at 2.72 Å
Se ×2 at 0.4987 0.2486 0.5015; neighbours 6 Mn at 2.70–2.74 Å
Se ×2 at 0.6979 0.1464 0.8979; neighbours 5 Mn at 2.67–2.70 Å, 1 Li at 2.73 Å
Se ×2 at 0.1035 0.4494 0.6963; neighbours 5 Mn at 2.66–2.71 Å, 1 Li at 2.75 Å
Se ×2 at 0.8989 0.0493 0.3002; neighbours 6 Mn at 2.71–2.73 Å
Volume 396.1 Å³ per formula unit, formation energy -0.965 eV/atom

---

### Li4MnSn2Se7
Space group Cc (No. 9), 56 atoms in the conventional cell
Cell: a = 18.124 Å, b = 7.200 Å, c = 10.717 Å, β = 93.43 °
Li ×4 at 0.6451 0.1729 0.4116; neighbours 4 Se at 2.49–2.55 Å
Li ×4 at 0.9324 0.8418 0.3353; neighbours 4 Se at 2.49–2.63 Å
Li ×4 at 0.5037 0.1828 0.6971; neighbours 4 Se at 2.48–2.63 Å
Li ×4 at 0.7893 0.8277 0.6156; neighbours 4 Se at 2.51–2.56 Å
Mn ×4 at 0.7169 0.6486 0.2587; neighbours 4 Se at 2.55–2.58 Å
Sn ×4 at 0.8599 0.3289 0.4700; neighbours 4 Se at 2.47–2.59 Å
Sn ×4 at 0.5758 0.6561 0.5383; neighbours 4 Se at 2.47–2.59 Å
Se ×4 at 0.9701 0.3379 0.6353; neighbours 2 Sn at 2.59 Å, 2 Li at 2.63 Å
Se ×4 at 0.6129 0.8386 0.3521; neighbours 2 Li at 2.51–2.55 Å, 1 Sn at 2.51 Å, 1 Mn at 2.58 Å
Se ×4 at 0.6783 0.6844 0.7072; neighbours 2 Li at 2.51 Å, 1 Sn at 2.52 Å, 1 Mn at 2.55 Å
Se ×4 at 0.8943 0.1644 0.2797; neighbours 1 Sn at 2.47 Å, 3 Li at 2.48–2.51 Å
Se ×4 at 0.7553 0.1661 0.5684; neighbours 1 Sn at 2.51 Å, 2 Li at 2.53–2.56 Å, 1 Mn at 2.57 Å
Se ×4 at 0.8267 0.6603 0.4211; neighbours 1 Sn at 2.51 Å, 2 Li at 2.53 Å, 1 Mn at 2.57 Å
Se ×4 at 0.5371 0.3313 0.4980; neighbours 1 Sn at 2.47 Å, 3 Li at 2.49 Å
Volume 349.0 Å³ per formula unit, formation energy -0.982 eV/atom